# Polymorphs of KH4O4F (calculated, ±7 meV/atom)

1) Pbca, 115.6 Å³ per formula unit, relative energy 0 meV/atom; a = 5.622 Å, b = 13.160 Å, c = 12.501 Å
   K: 3 F at 2.57–3.14 Å, 5 O at 2.70–3.11 Å
   H: 1 O at 0.97–1.00 Å
   O: 0 to 1 O at 1.20 Å, 1 to 2 K at 2.70–3.11 Å, 0 to 2 H at 0.97–1.00 Å
   F: 3 K at 2.57–3.14 Å

2) Pbca, 99.2 Å³ per formula unit, relative energy 139 meV/atom; a = 5.962 Å, b = 12.069 Å, c = 11.024 Å
   K: 2 F at 2.67 Å, 7 O at 2.76–3.09 Å
   H: 1 O at 0.98 Å
   O: 1 H at 0.98 Å, 1 O at 1.45 Å, 1 to 2 K at 2.76–3.09 Å
   F: 2 K at 2.67 Å


# Polymorphs of KH6B6O6 (±3 kcal/mol)

A) P2_1/c, 205.1 Å³ per formula unit, energy above the lowest 65.4 kcal/mol; a = 7.489 Å, b = 9.462 Å, c = 13.476 Å, β = 120.8 °
   K: 8 O at 2.63–3.52 Å, 1 H at 2.91 Å
   B: 0 to 2 O at 1.23–1.53 Å, 1 to 5 B at 1.63–1.97 Å, 0 to 1 H at 1.19 Å
   H: 0 to 1 O at 0.98–1.01 Å, 0 to 1 K at 2.91 Å, 0 to 1 B at 1.19 Å
   O: 1 to 2 B at 1.23–1.53 Å, 0 to 2 K at 2.63–3.52 Å, 0 to 1 H at 0.98–1.01 Å
B) P2_1/c, 160.8 Å³ per formula unit, energy above the lowest 0.0 kcal/mol; a = 7.082 Å, b = 10.161 Å, c = 11.047 Å, β = 126.0 °
   K: 9 O at 2.64–3.50 Å
   B: 1 O at 1.43 Å, 5 B at 1.77–1.81 Å
   H: 1 O at 0.97 Å
   O: 1 H at 0.97 Å, 1 B at 1.43 Å, 1 to 2 K at 2.64–3.50 Å


# Polymorphs of KHCO3 (±0.9 kcal/mol)

1) P-1, 74.1 Å³ per formula unit, energy above the lowest 0.0 kcal/mol; a = 3.630 Å, b = 5.583 Å, c = 7.862 Å, α = 107.1 °, β = 102.5 °, γ = 90.8 °
   K (0.294, 0.178, 0.332): 8 O at 2.67–2.98 Å
   H (0.551, 0.710, 0.035): 1 O at 1.00 Å
   C (0.858, 0.625, 0.240): 3 O at 1.25–1.35 Å
   O (0.727, 0.797, 0.155): 1 H at 1.00 Å, 1 C at 1.35 Å, 2 K at 2.76–2.87 Å
   O (0.729, 0.399, 0.164): 1 C at 1.26 Å, 2 K at 2.71–2.75 Å
   O (0.100, 0.709, 0.387): 1 C at 1.25 Å, 4 K at 2.67–2.98 Å
2) C2/c, 73.2 Å³ per formula unit, energy above the lowest 44.0 kcal/mol; a = 8.813 Å, b = 6.487 Å, c = 10.807 Å, β = 108.7 °
   K (0.860, 0.843, 0.364): 10 O at 2.68–3.23 Å
   H (0.016, 0.405, 0.146): 1 O at 1.00 Å
   C (0.227, 0.317, 0.051): 2 O at 1.25–1.26 Å, 1 C at 1.56 Å
   O (0.953, 0.505, 0.181): 1 H at 1.00 Å, 1 O at 1.45 Å, 3 K at 2.84–3.23 Å
   O (0.113, 0.249, 0.087): 1 C at 1.26 Å, 3 K at 2.68–3.15 Å
   O (0.804, 0.979, 0.091): 1 C at 1.25 Å, 4 K at 2.89–2.98 Å
3) P2_1/c, 74.1 Å³ per formula unit, energy above the lowest 0.0 kcal/mol; a = 3.625 Å, b = 5.581 Å, c = 15.056 Å, β = 103.4 °
   K (0.795, 0.462, 0.166): 8 O at 2.67–2.99 Å
   H (0.052, 0.805, 0.017): 1 O at 1.00 Å
   C (0.357, 0.974, 0.120): 3 O at 1.25–1.35 Å
   O (0.598, 0.951, 0.194): 1 C at 1.25 Å, 4 K at 2.67–2.99 Å
   O (0.227, 0.169, 0.083): 1 C at 1.26 Å, 2 K at 2.70–2.76 Å
   O (0.227, 0.767, 0.077): 1 H at 1.00 Å, 1 C at 1.35 Å, 2 K at 2.77–2.86 Å


# Polymorphs of KHSi2O5 (±1.4 kcal/mol)

a) Pna2_1, 119.6 Å³ per formula unit, relative energy 0.0 kcal/mol; a = 12.527 Å, b = 4.711 Å, c = 8.103 Å
   K: 8 O at 2.75–3.52 Å
   Si: 4 O at 1.57–1.64 Å
   H: 1 O at 1.04 Å
   O: 1 to 2 Si at 1.57–1.64 Å, 1 to 2 K at 2.75–3.52 Å, 0 to 1 H at 1.04 Å

b) Pmc2_1, 119.5 Å³ per formula unit, relative energy 0.1 kcal/mol; a = 8.105 Å, b = 4.712 Å, c = 12.517 Å
   K: 8 O at 2.72–3.54 Å
   Si: 4 O at 1.57–1.64 Å
   H: 1 O at 1.04 Å
   O: 1 to 2 Si at 1.57–1.64 Å, 1 to 2 K at 2.72–3.54 Å, 0 to 1 H at 1.04 Å

c) C2/m, 121.9 Å³ per formula unit, relative energy 0.9 kcal/mol; a = 14.498 Å, b = 8.358 Å, c = 9.665 Å, β = 123.6 °
   K: 8 to 10 O at 2.63–3.45 Å
   Si: 4 O at 1.57–1.64 Å
   H: 1 O at 1.04 Å
   O: 1 to 2 Si at 1.57–1.64 Å, 1 to 3 K at 2.63–3.45 Å, 0 to 1 H at 1.04 Å